# Mixtures of solids and their lowest-energy products at 0 K (calculated)

PdTe2 + Dy2Te3: no products of lower energy found
Y2S3 + TcS2: no products of lower energy found
YI3 + Ho: no products of lower energy found
TcS2 + Bi: no products of lower energy found
BiF3 + XeF6 → BiXeF9   -0.23 ± 0.08 eV
SbF5 + CaF2: no products of lower energy found
2 Hg2F2 + Pu → 4 Hg + PuF4   -8.88 ± 0.18 eV
ReCl4 + TlCl3: no products of lower energy found


LaCl3 + Re: no products of lower energy found
Sb2S3 + 2 Sc = 2 Sb + Sc2S3   −9.55 ± 0.2 eV
TaF5 + Hg: no products of lower energy found